## Relaxed crystal structures (calculated, ±0.05 eV per atom)

### MgCo2Si
Space group Fm-3m (No. 225), 16 atoms in the conventional cell
Cell: a = 5.694 Å
Mg ×4 at 0.0000 0.5000 0.0000; neighbours 8 Co at 2.47 Å, 6 Si at 2.85 Å
Co ×8 at 0.2500 0.2500 0.7500; neighbours 4 Si at 2.47 Å, 4 Mg at 2.47 Å, 6 Co at 2.85 Å
Si ×4 at 0.5000 0.5000 0.0000; neighbours 8 Co at 2.47 Å, 6 Mg at 2.85 Å
Volume 46.2 Å³ per formula unit, formation energy -1.12 eV per formula unit
Same arrangement of atoms: TiFe2Al, FeRh2Sn, Ta2CrRe, MgScPd2

---

### NaSrYFeO6
Space group F-43m (No. 216), 40 atoms in the conventional cell
Cell: a = 8.009 Å
Na ×4 at 0.2500 0.2500 0.2500; neighbours 12 O at 2.84 Å
Sr ×4 at 0.2500 0.7500 0.2500; neighbours 12 O at 2.84 Å
Y ×4 at 0.0000 0.0000 0.5000; neighbours 6 O at 2.18 Å
Fe ×4 at 0.5000 0.5000 0.0000; neighbours 6 O at 1.83 Å
O ×24 at 0.2283 0.0000 0.0000; neighbours 1 Fe at 1.83 Å, 1 Y at 2.18 Å, 2 Na at 2.84 Å, 2 Sr at 2.84 Å
Volume 128.4 Å³ per formula unit, formation energy -21.85 eV per formula unit
Same arrangement of atoms: CaDyMnSnO6, BaCaCeFeO6, NaBaBiNbO6, ZnEuSnWO6

---

### KHo2F7
Space group C2/m (No. 12), 80 atoms in the conventional cell
Cell: a = 14.263 Å, b = 7.990 Å, c = 11.922 Å, β = 125.38 °
K ×4 at 0.7374 0.5000 0.9794; neighbours 10 F at 2.64–2.88 Å
K ×4 at 0.2662 0.0000 0.3470; neighbours 14 F at 2.64–3.38 Å
Ho ×8 at 0.5025 0.7631 0.6821; neighbours 8 F at 2.19–2.40 Å
Ho ×4 at 0.5000 0.7406 0.0000; neighbours 8 F at 2.20–2.41 Å
Ho ×4 at 0.7596 0.5000 0.6784; neighbours 8 F at 2.20–2.37 Å
F ×8 at 0.3975 0.2347 0.0835; neighbours 2 Ho at 2.20–2.29 Å, 2 K at 2.64–2.66 Å
F ×8 at 0.6174 0.2359 0.2375; neighbours 3 Ho at 2.32–2.40 Å, 1 K at 2.73 Å
F ×4 at 0.8945 0.0000 0.9254; neighbours 2 Ho at 2.28 Å, 2 K at 2.68–2.70 Å
F ×4 at 0.5000 0.1764 0.5000; neighbours 2 Ho at 2.20 Å, 2 K at 3.06 Å
F ×4 at 0.5043 0.5000 0.7360; neighbours 2 Ho at 2.19 Å, 2 K at 2.88–3.38 Å
F ×8 at 0.6737 0.6704 0.7400; neighbours 2 Ho at 2.22–2.24 Å, 2 K at 2.80–3.13 Å
F ×8 at 0.3369 0.3322 0.4997; neighbours 2 Ho at 2.20–2.22 Å, 2 K at 3.04–3.23 Å
F ×4 at 0.3870 0.0000 0.6180; neighbours 3 Ho at 2.31–2.33 Å, 1 K at 2.64 Å
F ×4 at 0.1052 0.5000 0.0874; neighbours 3 Ho at 2.30–2.41 Å, 1 K at 2.78 Å
F ×4 at 0.3947 0.0000 0.2492; neighbours 2 Ho at 2.24 Å, 2 K at 2.65–2.68 Å
Volume 138.5 Å³ per formula unit, formation energy -41.71 eV per formula unit

---

### SmErTi2Fe22
Space group Cm (No. 8), 52 atoms in the conventional cell
Cell: a = 12.023 Å, b = 4.763 Å, c = 12.024 Å, β = 90.05 °
Sm ×2 at 0.0028 0.5000 0.4971; neighbours 19 Fe at 2.97–3.29 Å, 1 Ti at 3.18 Å, 2 Sm at 4.76 Å
Er ×2 at 0.0031 0.0000 0.9971; neighbours 19 Fe at 2.96–3.27 Å, 1 Ti at 3.17 Å
Ti ×2 at 0.3165 0.0000 0.6851; neighbours 13 Fe at 2.36–2.90 Å, 1 Sm at 3.18 Å
Ti ×2 at 0.3157 0.5000 0.1826; neighbours 13 Fe at 2.37–2.90 Å, 1 Er at 3.17 Å
Fe ×2 at 0.3933 0.0000 0.8944; neighbours 9 Fe at 2.44–2.73 Å, 1 Ti at 2.68 Å, 2 Er at 2.99 Å
Fe ×2 at 0.3905 0.5000 0.3908; neighbours 9 Fe at 2.44–2.71 Å, 1 Ti at 2.66 Å, 2 Sm at 3.02 Å
Fe ×2 at 0.1086 0.0000 0.6099; neighbours 9 Fe at 2.44–2.72 Å, 1 Ti at 2.66 Å, 2 Sm at 3.02 Å
Fe ×2 at 0.1062 0.5000 0.1063; neighbours 9 Fe at 2.44–2.73 Å, 1 Ti at 2.68 Å, 2 Er at 2.99 Å
Fe ×2 at 0.3868 0.5000 0.6140; neighbours 8 Fe at 2.46–2.68 Å, 2 Ti at 2.67 Å, 2 Sm at 3.10 Å
Fe ×2 at 0.3874 0.0000 0.1118; neighbours 8 Fe at 2.44–2.64 Å, 2 Ti at 2.67 Å, 2 Er at 3.08 Å
Fe ×2 at 0.1148 0.5000 0.8860; neighbours 10 Fe at 2.43–2.67 Å, 2 Er at 3.04 Å
Fe ×2 at 0.1156 0.0000 0.3836; neighbours 10 Fe at 2.44–2.72 Å, 2 Sm at 3.06 Å
Fe ×4 at 0.0016 0.7517 0.7517; neighbours 9 Fe at 2.37–2.60 Å, 1 Ti at 2.65 Å, 1 Er at 3.18 Å, 1 Sm at 3.29 Å
Fe ×4 at 0.0010 0.2505 0.2485; neighbours 9 Fe at 2.38–2.62 Å, 1 Ti at 2.65 Å, 1 Sm at 3.22 Å, 1 Er at 3.25 Å
Fe ×4 at 0.2499 0.7490 0.4988; neighbours 9 Fe at 2.37–2.62 Å, 1 Ti at 2.66 Å, 2 Sm at 3.20–3.27 Å
Fe ×4 at 0.2499 0.2488 0.9986; neighbours 9 Fe at 2.37–2.60 Å, 1 Ti at 2.64 Å, 2 Er at 3.19–3.27 Å
Fe ×2 at 0.1786 0.5000 0.6795; neighbours 11 Fe at 2.45–2.95 Å, 2 Ti at 2.90 Å, 1 Sm at 3.04 Å
Fe ×2 at 0.1775 0.0000 0.1768; neighbours 11 Fe at 2.44–2.95 Å, 2 Ti at 2.90 Å, 1 Er at 3.01 Å
Fe ×2 at 0.3225 0.5000 0.8233; neighbours 11 Fe at 2.45–2.95 Å, 2 Ti at 2.90 Å, 1 Er at 3.01 Å
Fe ×2 at 0.3213 0.0000 0.3207; neighbours 11 Fe at 2.44–2.95 Å, 2 Ti at 2.90 Å, 1 Sm at 3.04 Å
Fe ×2 at 0.1774 0.0000 0.8238; neighbours 1 Ti at 2.36 Å, 12 Fe at 2.56–2.95 Å, 1 Er at 2.96 Å
Fe ×2 at 0.1769 0.5000 0.3218; neighbours 1 Ti at 2.37 Å, 12 Fe at 2.58–2.95 Å, 1 Sm at 2.97 Å
Volume 344.3 Å³ per formula unit, formation energy -0.88 eV per formula unit

---

### Li2CdSn
Space group Fm-3m (No. 225), 16 atoms in the conventional cell
Cell: a = 6.607 Å
Li ×8 at 0.2500 0.7500 0.2500; neighbours 4 Sn at 2.86 Å, 4 Cd at 2.86 Å
Cd ×4 at 0.0000 0.5000 0.0000; neighbours 8 Li at 2.86 Å, 6 Sn at 3.30 Å
Sn ×4 at 0.0000 0.0000 0.0000; neighbours 8 Li at 2.86 Å, 6 Cd at 3.30 Å
Volume 72.1 Å³ per formula unit, formation energy -1.29 eV per formula unit
Same arrangement of atoms: Be2CoAu, PmDyZn2, DyTmCu2, Mg2SmAg

---

### Mg2PtSi
Space group P6_3/mmc (No. 194), 8 atoms in the conventional cell
Cell: a = 4.262 Å, c = 8.453 Å
Mg ×4 at 0.3333 0.6667 0.5838; neighbours 4 Mg at 2.81–2.84 Å, 4 Pt at 2.82 Å, 3 Si at 2.83 Å
Si ×2 at 0.0000 0.0000 0.7500; neighbours 3 Pt at 2.46 Å, 6 Mg at 2.83 Å
Pt ×2 at 0.6667 0.3333 0.7500; neighbours 3 Si at 2.46 Å, 8 Mg at 2.82 Å
Volume 66.5 Å³ per formula unit, formation energy -2.40 eV per formula unit
Same arrangement of atoms: Li2CuAs, Li2ZnGe, Li2ZnSi

---

### Mg6ZrFe
Space group Amm2 (No. 38), 16 atoms in the conventional cell
Cell: a = 4.934 Å, b = 5.962 Å, c = 11.235 Å
Mg ×4 at 0.0000 0.2493 0.4259; neighbours 8 Mg at 2.97–3.17 Å, 2 Fe at 3.05–3.31 Å, 2 Zr at 3.16–3.20 Å
Mg ×4 at 0.5000 0.7480 0.0834; neighbours 8 Mg at 2.94–3.43 Å, 2 Fe at 3.01 Å, 2 Zr at 3.08 Å
Mg ×2 at 0.5000 0.0000 0.3314; neighbours 10 Mg at 2.99–3.19 Å, 2 Zr at 3.01 Å
Mg ×2 at 0.5000 0.5000 0.3094; neighbours 10 Mg at 2.94–3.43 Å, 2 Fe at 2.96 Å
Zr ×2 at 0.0000 0.0000 0.1780; neighbours 2 Fe at 2.99 Å, 10 Mg at 3.01–3.20 Å
Fe ×2 at 0.0000 0.5000 0.1632; neighbours 10 Mg at 2.96–3.31 Å, 2 Zr at 2.99 Å
Volume 165.2 Å³ per formula unit, formation energy 1.48 eV per formula unit

---

### Cs3MoC6N6S3
Space group P1 (No. 1), 19 atoms in the conventional cell
Cell: a = 6.261 Å, b = 9.029 Å, c = 9.354 Å, α = 68.79 °, β = 70.76 °, γ = 71.48 °
Cs ×1 at 0.4370 0.0690 0.4898; neighbours 5 N at 3.46–4.09 Å, 2 S at 3.57–3.69 Å
Cs ×1 at 0.1121 0.6820 0.4708; neighbours 2 N at 3.50–3.54 Å, 5 S at 3.52–3.82 Å
Cs ×1 at 0.9119 0.5244 0.9718; neighbours 6 N at 3.43–3.99 Å, 5 S at 3.49–3.90 Å
Mo ×1 at 0.9533 0.0129 0.9884; neighbours 6 N at 2.09–2.12 Å
C ×1 at 0.7688 0.6970 0.2575; neighbours 1 N at 1.18 Å, 1 S at 1.62 Å
C ×1 at 0.1478 0.0520 0.2560; neighbours 1 N at 1.17 Å
C ×1 at 0.8274 0.9376 0.7115; neighbours 1 N at 1.17 Å
C ×1 at 0.3642 0.7556 0.8376; neighbours 1 N at 1.18 Å, 1 S at 1.63 Å
C ×1 at 0.1559 0.3162 0.7119; neighbours 1 N at 1.17 Å
C ×1 at 0.5186 0.2906 0.1027; neighbours 1 N at 1.18 Å, 1 S at 1.62 Å
S ×1 at 0.7164 0.5253 0.3814; neighbours 1 C at 1.62 Å, 3 Cs at 3.52–3.65 Å
S ×1 at 0.5045 0.6368 0.7245; neighbours 1 C at 1.63 Å, 5 Cs at 3.67–3.90 Å
S ×1 at 0.3354 0.4330 0.1766; neighbours 1 C at 1.62 Å, 4 Cs at 3.49–3.81 Å
N ×1 at 0.8175 0.8185 0.1656; neighbours 1 C at 1.18 Å, 1 Mo at 2.11 Å, 3 Cs at 3.53–4.09 Å
N ×1 at 0.0795 0.0419 0.1578; neighbours 1 C at 1.17 Å, 1 Mo at 2.11 Å, 2 Cs at 3.50–3.99 Å
N ×1 at 0.8460 0.9727 0.8152; neighbours 1 C at 1.17 Å, 1 Mo at 2.12 Å, 2 Cs at 3.71–4.05 Å
N ×1 at 0.2555 0.8437 0.9160; neighbours 1 C at 1.18 Å, 1 Mo at 2.11 Å, 2 Cs at 3.73–3.91 Å
N ×1 at 0.0920 0.2047 0.8118; neighbours 1 C at 1.17 Å, 1 Mo at 2.10 Å, 2 Cs at 3.43–3.46 Å
N ×1 at 0.6563 0.1862 0.0531; neighbours 1 C at 1.18 Å, 1 Mo at 2.09 Å, 2 Cs at 3.62–3.71 Å
Volume 453.4 Å³ per formula unit, formation energy -2.81 eV per formula unit

* * *

## Relaxed crystal structures (±5 kJ/mol per atom)

MgSn
Space group Fm-3m (No. 225), 8 atoms in the conventional cell
Cell: a = 5.903 Å
Mg ×4 at 0.5000 0.0000 0.5000; neighbours 6 Sn at 2.95 Å
Sn ×4 at 0.0000 0.0000 0.5000; neighbours 6 Mg at 2.95 Å
Volume 51.4 Å³ per formula unit, formation energy 19 kJ/mol
Same arrangement of atoms: CeN, NpS, EuS, KH

PrNdTl2
Space group Fm-3m (No. 225), 16 atoms in the conventional cell
Cell: a = 7.684 Å
Pr ×4 at 0.5000 0.5000 0.0000; neighbours 8 Tl at 3.33 Å, 6 Nd at 3.84 Å
Nd ×4 at 0.0000 0.5000 0.0000; neighbours 8 Tl at 3.33 Å, 6 Pr at 3.84 Å
Tl ×8 at 0.2500 0.2500 0.7500; neighbours 4 Nd at 3.33 Å, 4 Pr at 3.33 Å
Volume 113.4 Å³ per formula unit, formation energy -223 kJ/mol
Same arrangement of atoms: Li2YbIn, CaMg2Eu, SrCaAg2, PmTmAl2

Sb2TeSe2F10
Space group Pbca (No. 61), 240 atoms in the conventional cell
Cell: a = 14.946 Å, b = 17.069 Å, c = 17.227 Å
F ×8 at 0.7227 0.9694 0.9066; neighbours 1 Sb at 1.86 Å
F ×8 at 0.7359 0.9713 0.6846; neighbours 2 Sb at 1.97–2.22 Å
F ×8 at 0.7528 0.8628 0.7948; neighbours 1 Sb at 1.87 Å
F ×8 at 0.8501 0.9933 0.7966; neighbours 1 Sb at 1.87 Å
F ×8 at 0.6066 0.9480 0.7831; neighbours 1 Sb at 1.87 Å
F ×8 at 0.6987 0.0766 0.7946; neighbours 1 Sb at 1.88 Å
F ×8 at 0.8371 0.0932 0.6428; neighbours 1 Sb at 1.91 Å
F ×8 at 0.6582 0.1093 0.6367; neighbours 1 Sb at 1.91 Å
F ×8 at 0.7694 0.3829 0.5459; neighbours 1 Sb at 1.86 Å
F ×8 at 0.7623 0.1619 0.5193; neighbours 2 Sb at 1.94–2.23 Å
F ×8 at 0.7690 0.2814 0.4269; neighbours 1 Sb at 1.87 Å
F ×8 at 0.7637 0.2581 0.6417; neighbours 1 Sb at 1.86 Å
F ×8 at 0.8925 0.2679 0.5360; neighbours 1 Sb at 1.87 Å
F ×8 at 0.6412 0.2734 0.5331; neighbours 1 Sb at 1.89 Å
F ×8 at 0.5595 0.9272 0.4364; neighbours 1 Sb at 1.88 Å
F ×8 at 0.4114 0.9245 0.5208; neighbours 1 Sb at 1.88 Å
F ×8 at 0.4316 0.0326 0.4142; neighbours 1 Sb at 1.88 Å
F ×8 at 0.3946 0.9659 0.9494; neighbours 1 Sb at 1.89 Å
F ×8 at 0.5401 0.0441 0.9063; neighbours 1 Sb at 1.88 Å
F ×8 at 0.4442 0.0950 0.0246; neighbours 1 Sb at 1.87 Å
Se ×8 at 0.3671 0.2037 0.7222; neighbours 2 Te at 2.50–2.51 Å
Se ×8 at 0.5052 0.3296 0.8123; neighbours 2 Se at 2.29 Å
Se ×8 at 0.5853 0.2191 0.8427; neighbours 1 Se at 2.29 Å, 1 Te at 2.55 Å
Se ×8 at 0.5668 0.3435 0.6903; neighbours 1 Se at 2.31 Å, 1 Te at 2.53 Å
Sb ×8 at 0.7279 0.9698 0.7987; neighbours 6 F at 1.86–1.97 Å
Sb ×8 at 0.7441 0.0484 0.5813; neighbours 4 F at 1.91–2.23 Å
Sb ×8 at 0.7674 0.2745 0.5350; neighbours 6 F at 1.86–1.94 Å
Sb ×4 at 0.0000 0.0000 0.0000; neighbours 6 F at 1.88 Å
Sb ×4 at 0.5000 0.5000 0.5000; neighbours 6 F at 1.87–1.89 Å
Te ×8 at 0.5020 0.1238 0.7544; neighbours 2 Se at 2.50–2.55 Å
Te ×8 at 0.4904 0.2282 0.6260; neighbours 2 Se at 2.51–2.53 Å
Volume 274.7 Å³ per formula unit, formation energy -2843 kJ/mol